## Relaxed crystal structures (computed, ±5 kJ/mol per atom)

### Mg2Sb3
Space group P-3m1 (No. 164), 5 atoms in the conventional cell
Cell: a = 4.662 Å, c = 7.225 Å
Mg ×2 at 0.3333 0.6667 0.6631; neighbours 7 Sb at 2.94–3.26 Å
Sb ×2 at 0.3333 0.6667 0.0815; neighbours 3 Sb at 2.94 Å, 4 Mg at 3.02–3.26 Å
Sb ×1 at 0.0000 0.0000 0.5000; neighbours 6 Mg at 2.94 Å
Volume 136.0 Å³ per formula unit, formation energy -78 kJ/mol

### Mg15Sb
Space group P-6m2 (No. 187), 16 atoms in the conventional cell
Cell: a = 6.355 Å, c = 10.366 Å
Mg ×1 at 0.6667 0.3333 0.0000; neighbours 12 Mg at 3.18 Å
Mg ×3 at 0.6635 0.8318 0.5000; neighbours 10 Mg at 3.15–3.21 Å, 2 Sb at 3.18 Å
Mg ×3 at 0.6678 0.8339 0.0000; neighbours 12 Mg at 3.17–3.19 Å
Mg ×6 at 0.8344 0.6689 0.2501; neighbours 11 Mg at 3.16–3.20 Å, 1 Sb at 3.18 Å
Mg ×2 at 0.3333 0.6667 0.2496; neighbours 12 Mg at 3.17 Å
Sb ×1 at 0.6667 0.3333 0.5000; neighbours 12 Mg at 3.18 Å
Volume 362.5 Å³ per formula unit, formation energy -57 kJ/mol
Same arrangement of atoms: LiMg15, Mg15Co, Mg15La, Mg15Sn

---

## Crystal structures of Mg3Sb2 (±0.8 kcal/mol)

1) P-3m1, 128.3 Å³ per formula unit, energy above the lowest 0.3 kcal/mol
   Mg: 6 Sb at 3.09 Å
   Mg: 4 Sb at 2.81–2.92 Å, 3 Mg at 3.25 Å
   Sb: 7 Mg at 2.81–3.09 Å

2) Ia-3, 144.7 Å³ per formula unit, energy above the lowest 0.0 kcal/mol
   Mg: 4 Sb at 2.80–2.91 Å, 4 Mg at 3.49 Å
   Sb: 6 Mg at 2.84 Å
   Sb: 6 Mg at 2.80–2.91 Å

---

## Mg6ASb in Amm2 (No. 38): A = Ti, Cr, Co and Zn (±5 kJ/mol per atom)

Mg6TiSb: a 5.179 Å; b 6.003 Å; c 10.992 Å; volume per formula unit 170.9 Å³; shortest distance from A 3.00 Å; formation energy from the elements -14 kJ/mol. Mg6CrSb: a 5.093 Å; b 6.203 Å; c 10.826 Å; volume per formula unit 171.0 Å³; shortest distance from A 3.09 Å; formation energy from the elements 30 kJ/mol. Mg6CoSb: a 4.890 Å; b 6.276 Å; c 10.556 Å; volume per formula unit 162.0 Å³; shortest distance from A 2.96 Å; formation energy from the elements 28 kJ/mol. Mg6ZnSb: a 5.023 Å; b 6.494 Å; c 10.585 Å; volume per formula unit 172.7 Å³; shortest distance from A 3.06 Å; formation energy from the elements -43 kJ/mol.

---

## Relaxed crystal structure (±1.2 kcal/mol per atom)

MgSb2
Space group Amm2 (No. 38), 12 atoms in the conventional cell
Cell: a = 5.936 Å, b = 5.451 Å, c = 9.480 Å
Mg ×2 at 0.0000 0.5000 0.6668
Mg ×2 at 0.5000 0.0000 0.8326
Sb ×2 at 0.0000 0.5000 0.9971
Sb ×2 at 0.0000 0.0000 0.8366
Sb ×2 at 0.5000 0.5000 0.6663
Sb ×2 at 0.5000 0.5000 0.9995
Volume 76.7 Å³ per formula unit, formation energy -7 kcal/mol

---

## Crystal structures of Mg3Sb (±7 meV/atom)

a) Pmm2, 92.5 Å³ per formula unit, relative energy 129 meV/atom
   Mg: 4 Sb at 3.14–3.20 Å, 8 Mg at 3.15–3.34 Å
   Mg: 8 Mg at 3.14–3.34 Å, 4 Sb at 3.20 Å
   Mg: 10 Mg at 3.14–3.34 Å, 2 Sb at 3.15 Å
   Sb: 10 Mg at 3.14–3.20 Å, 2 Sb at 3.34 Å

b) P6_3/mmc, 89.7 Å³ per formula unit, relative energy 38 meV/atom
   Mg: 8 Mg at 3.08–3.21 Å, 4 Sb at 3.11–3.23 Å
   Sb: 12 Mg at 3.11–3.23 Å

c) Pm-3m, 89.2 Å³ per formula unit, relative energy 0 meV/atom
   Mg: 8 Mg at 3.16 Å, 4 Sb at 3.16 Å
   Sb: 12 Mg at 3.16 Å

---

## Relaxed crystal structures (±1.2 kcal/mol per atom)

Mg6SiSb
Space group Amm2 (No. 38), 16 atoms in the conventional cell
Cell: a = 5.018 Å, b = 6.377 Å, c = 10.704 Å
Mg ×4 at 0.5000 0.7493 0.0856; neighbours 1 Si at 3.05 Å, 8 Mg at 3.10–3.20 Å, 2 Sb at 3.11 Å
Mg ×4 at 0.0000 0.7614 0.9152; neighbours 8 Mg at 3.04–3.33 Å, 2 Si at 3.08 Å, 2 Sb at 3.13 Å
Mg ×2 at 0.0000 0.5000 0.1693; neighbours 2 Si at 3.03 Å, 10 Mg at 3.04–3.19 Å
Mg ×2 at 0.0000 0.5000 0.6655; neighbours 10 Mg at 3.08–3.19 Å, 2 Sb at 3.10 Å
Si ×2 at 0.5000 0.5000 0.3282; neighbours 8 Mg at 3.03–3.08 Å
Sb ×2 at 0.5000 0.5000 0.8349; neighbours 10 Mg at 3.10–3.13 Å
Volume 171.3 Å³ per formula unit, formation energy 3 kcal/mol

---

Mg21Sm3Sb16
Space group P-3m1 (No. 164), 40 atoms in the conventional cell
Cell: a = 4.594 Å, c = 58.913 Å
Sm ×2 at 0.0000 0.0000 0.2527; neighbours 6 Sb at 3.30 Å, 6 Mg at 3.93 Å, 6 Sm at 4.59 Å
Sm ×1 at 0.0000 0.0000 0.0000; neighbours 6 Sb at 3.30 Å, 6 Mg at 3.93 Å, 6 Sm at 4.59 Å
Mg ×2 at 0.0000 0.0000 0.1263; neighbours 6 Sb at 3.11 Å
Mg ×2 at 0.0000 0.0000 0.6209; neighbours 6 Sb at 3.11 Å
Mg ×2 at 0.3333 0.6667 0.2034; neighbours 4 Sb at 2.81–2.92 Å, 3 Mg at 3.30 Å, 3 Sm at 3.93 Å
Mg ×2 at 0.3333 0.6667 0.9508; neighbours 4 Sb at 2.81–2.92 Å, 3 Mg at 3.30 Å, 3 Sm at 3.93 Å
Mg ×2 at 0.3333 0.6667 0.6981; neighbours 4 Sb at 2.82–2.92 Å, 3 Mg at 3.30 Å, 3 Sm at 3.93 Å
Mg ×2 at 0.3333 0.6667 0.4560; neighbours 4 Sb at 2.83–2.91 Å, 3 Mg at 3.28 Å
Mg ×1 at 0.0000 0.0000 0.5000; neighbours 6 Sb at 3.11 Å
Mg ×2 at 0.6667 0.3333 0.1702; neighbours 4 Sb at 2.82–2.89 Å, 3 Mg at 3.30 Å
Mg ×2 at 0.6667 0.3333 0.9176; neighbours 4 Sb at 2.82–2.90 Å, 3 Mg at 3.30 Å
Mg ×2 at 0.6667 0.3333 0.6649; neighbours 4 Sb at 2.82–2.90 Å, 3 Mg at 3.30 Å
Mg ×2 at 0.6667 0.3333 0.4231; neighbours 4 Sb at 2.83–2.91 Å, 3 Mg at 3.28 Å
Sb ×2 at 0.6667 0.3333 0.2193; neighbours 4 Mg at 2.81–2.89 Å, 3 Sm at 3.30 Å
Sb ×2 at 0.6667 0.3333 0.9667; neighbours 4 Mg at 2.81–2.90 Å, 3 Sm at 3.30 Å
Sb ×2 at 0.6667 0.3333 0.7141; neighbours 4 Mg at 2.82–2.90 Å, 3 Sm at 3.30 Å
Sb ×2 at 0.6667 0.3333 0.4725; neighbours 7 Mg at 2.83–3.11 Å
Sb ×2 at 0.3333 0.6667 0.1538; neighbours 7 Mg at 2.82–3.11 Å
Sb ×2 at 0.3333 0.6667 0.9012; neighbours 7 Mg at 2.82–3.11 Å
Sb ×2 at 0.3333 0.6667 0.6485; neighbours 7 Mg at 2.82–3.11 Å
Sb ×2 at 0.3333 0.6667 0.4065; neighbours 7 Mg at 2.83–3.11 Å
Volume 1077.0 Å³ per formula unit, formation energy -593 kcal/mol

---

Mg6SnSb
Space group Amm2 (No. 38), 16 atoms in the conventional cell
Cell: a = 5.150 Å, b = 6.595 Å, c = 10.811 Å
Mg ×4 at 0.5000 0.7475 0.0853; neighbours 2 Sb at 3.13–3.20 Å, 8 Mg at 3.15–3.33 Å, 2 Sn at 3.15–3.18 Å
Mg ×4 at 0.0000 0.7508 0.9173; neighbours 8 Mg at 3.13–3.31 Å, 2 Sn at 3.18 Å, 2 Sb at 3.20 Å
Mg ×2 at 0.0000 0.5000 0.1661; neighbours 2 Sn at 3.16 Å, 10 Mg at 3.16–3.30 Å
Mg ×2 at 0.0000 0.5000 0.6638; neighbours 10 Mg at 3.13–3.30 Å, 2 Sb at 3.14 Å
Sn ×2 at 0.5000 0.5000 0.3348; neighbours 10 Mg at 3.15–3.18 Å, 2 Sb at 3.30 Å
Sb ×2 at 0.5000 0.5000 0.8303; neighbours 10 Mg at 3.13–3.20 Å, 2 Sn at 3.30 Å
Volume 183.6 Å³ per formula unit, formation energy -15 kcal/mol

---

Mg6SnSb
Space group Amm2 (No. 38), 16 atoms in the conventional cell
Cell: a = 5.191 Å, b = 5.981 Å, c = 12.110 Å
Mg ×4 at 0.5000 0.2469 0.0930; neighbours 7 Mg at 2.95–3.43 Å, 2 Sb at 3.02 Å, 1 Sn at 3.05 Å
Mg ×2 at 0.5000 0.0000 0.3223; neighbours 2 Sn at 3.05 Å, 8 Mg at 3.11–3.17 Å
Mg ×4 at 0.0000 0.7494 0.4080; neighbours 7 Mg at 2.98–3.43 Å, 1 Sb at 2.99 Å, 2 Sn at 3.02 Å
Mg ×2 at 0.0000 0.0000 0.1801; neighbours 2 Sb at 3.07 Å, 8 Mg at 3.11–3.17 Å
Sn ×2 at 0.5000 0.5000 0.3726; neighbours 8 Mg at 3.02–3.05 Å
Sb ×2 at 0.0000 0.5000 0.1216; neighbours 8 Mg at 2.99–3.07 Å
Volume 188.0 Å³ per formula unit, formation energy -22 kcal/mol

---

Mg14SnSb
Space group P-6m2 (No. 187), 16 atoms in the conventional cell
Cell: a = 6.330 Å, c = 10.392 Å
Mg ×3 at 0.9985 0.4992 0.0000; neighbours 10 Mg at 3.15–3.18 Å, 2 Sn at 3.16 Å
Mg ×3 at 0.9983 0.4992 0.5000; neighbours 10 Mg at 3.15–3.18 Å, 2 Sb at 3.16 Å
Mg ×6 at 0.1689 0.8311 0.2493; neighbours 10 Mg at 3.12–3.21 Å, 1 Sn at 3.18 Å, 1 Sb at 3.20 Å
Mg ×2 at 0.6667 0.3333 0.2508; neighbours 12 Mg at 3.16 Å
Sn ×1 at 0.0000 0.0000 0.0000; neighbours 12 Mg at 3.16–3.18 Å
Sb ×1 at 0.0000 0.0000 0.5000; neighbours 12 Mg at 3.16–3.20 Å
Volume 360.6 Å³ per formula unit, formation energy -24 kcal/mol

---

Mg14SnSb
Space group Amm2 (No. 38), 32 atoms in the conventional cell
Cell: a = 10.300 Å, b = 6.519 Å, c = 10.890 Å
Mg ×2 at 0.5000 0.5000 0.8374; neighbours 12 Mg at 3.16–3.26 Å
Mg ×2 at 0.5000 0.0000 0.8373; neighbours 12 Mg at 3.16–3.26 Å
Mg ×4 at 0.0000 0.2517 0.5832; neighbours 2 Sb at 3.13–3.22 Å, 8 Mg at 3.14–3.28 Å, 2 Sn at 3.15–3.19 Å
Mg ×4 at 0.5000 0.2499 0.5865; neighbours 12 Mg at 3.15–3.26 Å
Mg ×8 at 0.2494 0.2494 0.4167; neighbours 10 Mg at 3.14–3.27 Å, 1 Sn at 3.18 Å, 1 Sb at 3.19 Å
Mg ×4 at 0.2506 0.5000 0.6653; neighbours 1 Sn at 3.15 Å, 11 Mg at 3.16–3.26 Å
Mg ×4 at 0.2517 0.0000 0.6646; neighbours 1 Sb at 3.14 Å, 11 Mg at 3.15–3.26 Å
Sn ×2 at 0.0000 0.5000 0.8315; neighbours 10 Mg at 3.15–3.19 Å, 2 Sb at 3.26 Å
Sb ×2 at 0.0000 0.0000 0.8278; neighbours 10 Mg at 3.13–3.22 Å, 2 Sn at 3.26 Å
Volume 365.6 Å³ per formula unit, formation energy -15 kcal/mol

---

SrMg6Sb
Space group Pmc2_1 (No. 26), 16 atoms in the conventional cell
Cell: a = 4.973 Å, b = 6.556 Å, c = 12.814 Å
Sr ×2 at 0.0000 0.2510 0.3028; neighbours 2 Sb at 3.33 Å, 10 Mg at 3.35–3.73 Å
Mg ×2 at 0.0000 0.9772 0.0690; neighbours 6 Mg at 2.98–3.37 Å, 2 Sb at 3.16 Å, 2 Sr at 3.49–3.73 Å
Mg ×2 at 0.0000 0.5228 0.0685; neighbours 6 Mg at 2.98–3.37 Å, 2 Sb at 3.16 Å, 2 Sr at 3.49–3.71 Å
Mg ×2 at 0.0000 0.2490 0.8577; neighbours 8 Mg at 3.14–3.24 Å, 2 Sr at 3.35 Å
Mg ×2 at 0.5000 0.9972 0.9351; neighbours 1 Sb at 2.99 Å, 7 Mg at 3.02–3.41 Å, 2 Sr at 3.42 Å
Mg ×2 at 0.5000 0.5000 0.9348; neighbours 1 Sb at 2.99 Å, 7 Mg at 3.02–3.40 Å, 2 Sr at 3.42 Å
Mg ×2 at 0.5000 0.2498 0.7025; neighbours 8 Mg at 3.18–3.41 Å, 2 Sb at 3.41 Å
Sb ×2 at 0.5000 0.2495 0.1294; neighbours 8 Mg at 2.99–3.41 Å, 2 Sr at 3.33 Å
Volume 208.9 Å³ per formula unit, formation energy -20 kcal/mol

---

SrMg6Sb
Space group Pmc2_1 (No. 26), 16 atoms in the conventional cell
Cell: a = 4.588 Å, b = 14.592 Å, c = 6.300 Å
Sr ×2 at 0.5000 0.2331 0.5505; neighbours 2 Sb at 3.25 Å, 11 Mg at 3.44–3.94 Å, 2 Sr at 4.59 Å
Mg ×2 at 0.5000 0.5030 0.5506; neighbours 1 Sb at 3.04 Å, 10 Mg at 3.15–3.23 Å, 1 Sr at 3.94 Å
Mg ×2 at 0.0000 0.0586 0.5095; neighbours 7 Mg at 2.92–3.48 Å, 2 Sr at 3.44 Å
Mg ×2 at 0.0000 0.1561 0.0138; neighbours 2 Sb at 3.01 Å, 5 Mg at 3.13–3.48 Å, 2 Sr at 3.88 Å
Mg ×2 at 0.0000 0.3899 0.3104; neighbours 7 Mg at 3.03–3.27 Å, 2 Sb at 3.18 Å, 2 Sr at 3.58 Å
Mg ×2 at 0.0000 0.3886 0.7916; neighbours 7 Mg at 3.03–3.27 Å, 2 Sb at 3.17 Å, 2 Sr at 3.57 Å
Mg ×2 at 0.5000 0.0228 0.2269; neighbours 8 Mg at 2.92–3.29 Å, 2 Sr at 3.68–3.90 Å
Sb ×2 at 0.5000 0.2886 0.0506; neighbours 7 Mg at 3.01–3.18 Å, 2 Sr at 3.25 Å
Volume 210.9 Å³ per formula unit, formation energy -29 kcal/mol